Crystal structures (computed, machine-learned potential, ±0.03 eV/atom)

LiMo2PO8
Space group P2_12_12_1 (No. 19), 48 atoms in the conventional cell
Cell: a = 5.177 Å, b = 6.550 Å, c = 17.439 Å
Li ×4; neighbours 4 O at 2.01–2.44 Å
Mo ×4; neighbours 6 O at 1.84–2.10 Å
Mo ×4; neighbours 6 O at 1.79–2.17 Å
P ×4; neighbours 4 O at 1.51–1.55 Å
O ×4; neighbours 2 Mo at 1.79–1.90 Å
O ×4; neighbours 2 Mo at 1.84–1.86 Å
O ×4; neighbours 1 P at 1.54 Å, 1 Li at 2.07 Å, 1 Mo at 2.09 Å
O ×4; neighbours 2 Mo at 1.79–1.99 Å, 1 Li at 2.44 Å
O ×4; neighbours 1 P at 1.51 Å, 1 Mo at 2.08 Å
O ×4; neighbours 2 Mo at 1.80–1.94 Å
O ×4; neighbours 1 P at 1.55 Å, 1 Li at 2.03 Å, 1 Mo at 2.17 Å
O ×4; neighbours 1 P at 1.53 Å, 1 Li at 2.01 Å, 1 Mo at 2.10 Å
Volume 147.8 Å³ per formula unit, formation energy -2.224 eV/atom

---

LiMoP2O7
Space group P2_1/c (No. 14), 44 atoms in the conventional cell
Cell: a = 6.730 Å, b = 8.311 Å, c = 9.402 Å, β = 105.87 °
Li ×4; neighbours 3 O at 1.99–2.17 Å
Mo ×4; neighbours 6 O at 2.03–2.16 Å
P ×4; neighbours 4 O at 1.49–1.61 Å
P ×4; neighbours 4 O at 1.50–1.60 Å
O ×4; neighbours 1 P at 1.53 Å, 1 Mo at 2.15 Å, 1 Li at 2.17 Å
O ×4; neighbours 1 P at 1.49 Å, 1 Mo at 2.06 Å
O ×4; neighbours 1 P at 1.51 Å, 1 Mo at 2.09 Å
O ×4; neighbours 2 P at 1.60 Å
O ×4; neighbours 1 P at 1.52 Å, 1 Li at 1.99 Å, 1 Mo at 2.10 Å
O ×4; neighbours 1 P at 1.53 Å, 1 Li at 2.08 Å, 1 Mo at 2.16 Å
O ×4; neighbours 1 P at 1.50 Å, 1 Mo at 2.03 Å
Volume 126.4 Å³ per formula unit, formation energy -2.343 eV/atom